# Crystal structure (computed, from a machine-learned potential, ±3 kJ/mol per atom)

### MgHoB5O10
Space group P2_1/c (No. 14), 68 atoms in the conventional cell
Cell: a = 8.488 Å, b = 7.551 Å, c = 12.192 Å, β = 130.32 °
Ho ×4 at 0.0541 0.1862 0.7387; neighbours 10 O at 2.25–2.88 Å
Mg ×4 at 0.4717 0.9080 0.8718; neighbours 6 O at 2.04–2.34 Å
B ×4 at 0.0870 0.8267 0.6050; neighbours 4 O at 1.46–1.48 Å
B ×4 at 0.3417 0.5757 0.7577; neighbours 4 O at 1.45–1.49 Å
B ×4 at 0.5236 0.8105 0.5890; neighbours 3 O at 1.36 Å
B ×4 at 0.2775 0.4683 0.0545; neighbours 4 O at 1.45–1.50 Å
B ×4 at 0.1540 0.5996 0.4948; neighbours 3 O at 1.34–1.39 Å
O ×4 at 0.6883 0.9099 0.6972; neighbours 2 B at 1.37–1.45 Å, 1 Ho at 2.46 Å
O ×4 at 0.3268 0.8724 0.5086; neighbours 2 B at 1.36–1.50 Å, 1 Ho at 2.67 Å
O ×4 at 0.0936 0.3928 0.9166; neighbours 2 B at 1.46–1.48 Å, 2 Ho at 2.51–2.64 Å
O ×4 at 0.1951 0.7093 0.7312; neighbours 2 B at 1.47 Å, 1 Mg at 2.34 Å, 1 Ho at 2.38 Å
O ×4 at 0.5789 0.6490 0.5736; neighbours 1 B at 1.36 Å, 2 Mg at 2.04–2.08 Å, 1 Ho at 2.41 Å
O ×4 at 0.0246 0.7716 0.9795; neighbours 2 B at 1.39–1.46 Å, 1 Ho at 2.38 Å
O ×4 at 0.5470 0.6506 0.8659; neighbours 2 B at 1.45 Å, 1 Mg at 2.06 Å
O ×4 at 0.3133 0.5334 0.6269; neighbours 2 B at 1.36–1.49 Å, 1 Mg at 2.05 Å
O ×4 at 0.1167 0.9491 0.8739; neighbours 1 B at 1.34 Å, 2 Ho at 2.25–2.31 Å
O ×4 at 0.2328 0.9729 0.6483; neighbours 2 B at 1.48 Å, 1 Mg at 2.15 Å, 1 Ho at 2.88 Å
Volume 149.0 Å³ per formula unit, formation energy -4990 kJ/mol

---

# Crystal structures (±1.2 kcal/mol per atom)

HoMo3B7
Space group Pnma (No. 62), 44 atoms in the conventional cell
Cell: a = 10.992 Å, b = 3.086 Å, c = 12.794 Å
Ho ×4 at 0.4487 0.2500 0.8087; neighbours 13 B at 2.65–3.33 Å, 2 Ho at 3.09 Å, 8 Mo at 3.24–3.67 Å
B ×4 at 0.0102 0.2500 0.1378; neighbours 3 B at 1.74–1.79 Å, 4 Mo at 2.29–2.53 Å, 2 Ho at 2.71 Å
B ×4 at 0.1649 0.2500 0.1678; neighbours 3 B at 1.74–1.80 Å, 4 Mo at 2.33–2.43 Å, 2 Ho at 2.68 Å
B ×4 at 0.1843 0.2500 0.4319; neighbours 3 B at 1.74–1.81 Å, 4 Mo at 2.25–2.49 Å, 2 Ho at 2.65 Å
B ×4 at 0.0682 0.2500 0.8849; neighbours 3 B at 1.79–1.84 Å, 5 Mo at 2.29–2.45 Å, 1 Ho at 2.80 Å
B ×4 at 0.0367 0.2500 0.4805; neighbours 3 B at 1.74–1.81 Å, 3 Mo at 2.25–2.32 Å, 3 Ho at 2.69–2.87 Å
B ×4 at 0.2511 0.2500 0.6733; neighbours 2 B at 1.80 Å, 5 Mo at 2.30–2.36 Å, 2 Ho at 2.78–3.33 Å
B ×4 at 0.2311 0.2500 0.9178; neighbours 3 B at 1.81–1.84 Å, 5 Mo at 2.22–2.43 Å, 1 Ho at 2.77 Å
Mo ×4 at 0.3157 0.2500 0.2974; neighbours 9 B at 2.24–2.35 Å, 4 Mo at 2.99–3.09 Å, 4 Ho at 3.29 Å
Mo ×4 at 0.3390 0.2500 0.0644; neighbours 9 B at 2.22–2.33 Å, 5 Mo at 2.92–3.09 Å, 3 Ho at 3.24–3.49 Å
Mo ×4 at 0.3823 0.2500 0.5272; neighbours 12 B at 2.33–2.53 Å, 7 Mo at 2.92–3.09 Å, 1 Ho at 3.67 Å
Volume 108.5 Å³ per formula unit, formation energy -143 kcal/mol

HoMoB3
Space group P2_1/m (No. 11), 10 atoms in the conventional cell
Cell: a = 5.396 Å, b = 3.137 Å, c = 6.791 Å, β = 101.66 °
Ho ×2 at 0.1764 0.7500 0.2088; neighbours 10 B at 2.61–3.19 Å, 6 Mo at 3.14–3.53 Å, 4 Ho at 3.14–3.46 Å
B ×2 at 0.5833 0.7500 0.0242; neighbours 2 B at 1.80 Å, 3 Mo at 2.28–2.32 Å, 4 Ho at 2.73–3.19 Å
B ×2 at 0.5877 0.7500 0.5050; neighbours 3 B at 1.77–1.83 Å, 3 Mo at 2.30–2.34 Å, 3 Ho at 2.62–2.68 Å
B ×2 at 0.9164 0.7500 0.5076; neighbours 3 B at 1.77–1.82 Å, 3 Mo at 2.32–2.37 Å, 3 Ho at 2.61–2.69 Å
Mo ×2 at 0.3097 0.7500 0.7212; neighbours 9 B at 2.28–2.37 Å, 6 Ho at 3.14–3.53 Å, 2 Mo at 3.14 Å
Volume 56.3 Å³ per formula unit, formation energy -76 kcal/mol

HoMoB4
Space group Pbam (No. 55), 24 atoms in the conventional cell
Cell: a = 5.993 Å, b = 11.583 Å, c = 3.589 Å
Ho ×4 at 0.6270 0.8500 0.5000; neighbours 14 B at 2.65–2.80 Å, 4 Mo at 3.07–3.11 Å, 5 Ho at 3.59–3.79 Å
B ×4 at 0.7875 0.6862 0.0000; neighbours 3 B at 1.79–1.87 Å, 2 Mo at 2.35 Å, 4 Ho at 2.75–2.78 Å
B ×4 at 0.8669 0.5319 0.0000; neighbours 3 B at 1.76–1.85 Å, 2 Mo at 2.37 Å, 4 Ho at 2.74–2.77 Å
B ×4 at 0.8852 0.9522 0.0000; neighbours 3 B at 1.77 Å, 4 Mo at 2.35 Å, 2 Ho at 2.65 Å
B ×4 at 0.9763 0.8061 0.0000; neighbours 3 B at 1.78–1.87 Å, 2 Mo at 2.39 Å, 4 Ho at 2.70–2.80 Å
Mo ×4 at 0.6292 0.5836 0.5000; neighbours 10 B at 2.35–2.39 Å, 3 Mo at 2.48–3.59 Å, 4 Ho at 3.07–3.11 Å
Volume 62.3 Å³ per formula unit, formation energy -93 kcal/mol